# Crystal structures (computed, ±1.2 kcal/mol per atom)

### Ti2Ni2In
Space group P4_2/mnm (No. 136), 20 atoms in the conventional cell
Cell: a = 6.874 Å, c = 6.268 Å
Ti ×4; neighbours 6 Ni at 2.53–2.59 Å, 4 In at 2.97 Å, 7 Ti at 3.15–3.82 Å
Ti ×4; neighbours 6 Ni at 2.55–2.62 Å, 7 Ti at 2.93–3.82 Å, 4 In at 3.05 Å
In ×4; neighbours 4 Ni at 2.72 Å, 8 Ti at 2.97–3.05 Å, 2 In at 3.13 Å
Ni ×8; neighbours 2 Ni at 2.47–2.71 Å, 6 Ti at 2.53–2.62 Å, 2 In at 2.72 Å
Volume 74.0 Å³ per formula unit, formation energy −51 kcal/mol

### Mn2C3O9
Space group P-1 (No. 2), 28 atoms in the conventional cell
Cell: a = 7.201 Å, b = 7.764 Å, c = 7.800 Å, α = 60.35 °, β = 85.21 °, γ = 84.93 °
Mn ×2; neighbours 6 O at 1.88–2.31 Å
Mn ×2; neighbours 6 O at 1.85–2.29 Å
C ×2; neighbours 3 O at 1.27–1.30 Å
C ×2; neighbours 3 O at 1.24–1.30 Å
C ×2; neighbours 3 O at 1.24–1.32 Å
O ×2; neighbours 1 C at 1.27 Å, 1 Mn at 1.88 Å
O ×2; neighbours 1 C at 1.27 Å, 1 Mn at 1.91 Å
O ×2; neighbours 1 C at 1.30 Å, 2 Mn at 1.93–2.29 Å
O ×2; neighbours 1 C at 1.29 Å, 1 Mn at 1.85 Å
O ×2; neighbours 1 C at 1.24 Å, 1 Mn at 2.04 Å
O ×2; neighbours 1 C at 1.32 Å, 2 Mn at 2.01 Å
O ×2; neighbours 1 C at 1.30 Å, 2 Mn at 1.94–2.31 Å
O ×2; neighbours 1 C at 1.28 Å, 1 Mn at 1.88 Å
O ×2; neighbours 1 C at 1.24 Å, 1 Mn at 2.03 Å
Volume 188.5 Å³ per formula unit, formation energy −514 kcal/mol

### Li9Co5Mn2O16
Space group P2/m (No. 10), 32 atoms in the conventional cell
Cell: a = 7.944 Å, b = 2.820 Å, c = 11.571 Å, β = 91.01 °
Li ×2; neighbours 6 O at 1.86–2.30 Å
Li ×1; neighbours 6 O at 1.95–2.16 Å
Li ×2; neighbours 6 O at 1.99–2.21 Å
Li ×2; neighbours 6 O at 1.94–2.33 Å
Li ×1; neighbours 6 O at 2.06–2.09 Å
Li ×1; neighbours 6 O at 2.04 Å
Mn ×2; neighbours 6 O at 1.90–1.95 Å
Co ×2; neighbours 6 O at 1.84–1.97 Å
Co ×1; neighbours 6 O at 1.91 Å
Co ×2; neighbours 6 O at 1.88–1.96 Å
O ×2; neighbours 2 Mn at 1.91 Å, 1 Co at 1.95 Å, 3 Li at 2.10–2.33 Å
O ×2; neighbours 2 Co at 1.89 Å, 4 Li at 1.95–2.04 Å
O ×2; neighbours 3 Co at 1.88–1.96 Å, 3 Li at 1.99–2.06 Å
O ×2; neighbours 1 Mn at 1.91 Å, 2 Co at 1.91 Å, 3 Li at 2.05–2.30 Å
O ×2; neighbours 3 Co at 1.89–1.97 Å, 3 Li at 2.16–2.26 Å
O ×2; neighbours 1 Co at 1.84 Å, 5 Li at 1.86–2.04 Å
O ×2; neighbours 1 Co at 1.92 Å, 2 Mn at 1.95 Å, 3 Li at 2.06–2.21 Å
O ×2; neighbours 1 Mn at 1.90 Å, 2 Co at 1.96 Å, 3 Li at 2.09–2.12 Å
Volume 259.2 Å³ per formula unit, formation energy −1356 kcal/mol

### YbTmS2
Space group R-3m (No. 166), 12 atoms in the conventional cell
Cell: a = 3.892 Å, c = 19.179 Å
Yb ×3; neighbours 6 S at 2.78 Å
Tm ×3; neighbours 6 S at 2.73 Å
S ×6; neighbours 3 Tm at 2.73 Å, 3 Yb at 2.78 Å
Volume 83.9 Å³ per formula unit, formation energy −213 kcal/mol

### Mg2Sn
Space group C2/m (No. 12), 12 atoms in the conventional cell
Cell: a = 12.604 Å, b = 3.296 Å, c = 7.094 Å, β = 107.98 °
Mg ×4; neighbours 3 Sn at 3.05–3.10 Å, 9 Mg at 3.17–3.40 Å
Mg ×4; neighbours 4 Sn at 3.05–3.14 Å, 8 Mg at 3.06–3.40 Å
Sn ×4; neighbours 7 Mg at 3.05–3.14 Å, 3 Sn at 3.18–3.30 Å
Volume 70.1 Å³ per formula unit, formation energy −5 kcal/mol

### Li3Rh
Space group Fm-3m (No. 225), 16 atoms in the conventional cell
Cell: a = 5.980 Å
Li ×8; neighbours 10 Li at 2.59–2.99 Å, 4 Rh at 2.59 Å
Li ×4; neighbours 8 Li at 2.59 Å, 6 Rh at 2.99 Å
Rh ×4; neighbours 14 Li at 2.59–2.99 Å
Volume 53.5 Å³ per formula unit, formation energy 4 kcal/mol